AMnO3 in Pnma (No. 62): A = Nd, Eu, Gd and Tb (computed, ±0.03 eV per atom)

- NdMnO3: a 5.839 Å, b 7.511 Å, c 5.383 Å, volume per formula unit 59.0 Å³, A–O distance 2.34 Å, formation energy −15.01 eV per formula unit
- EuMnO3: a 5.848 Å, b 7.414 Å, c 5.325 Å, volume per formula unit 57.7 Å³, A–O distance 2.30 Å, formation energy −14.08 eV per formula unit
- GdMnO3: a 5.855 Å, b 7.399 Å, c 5.294 Å, volume per formula unit 57.3 Å³, A–O distance 2.28 Å, formation energy −15.09 eV per formula unit
- TbMnO3: a 5.841 Å, b 7.377 Å, c 5.272 Å, volume per formula unit 56.8 Å³, A–O distance 2.26 Å, formation energy −15.15 eV per formula unit

---

LMnSi in P4/nmm (No. 129): L = Pr, Nd, Sm, Gd and Tb (±5 kJ/mol per atom)

compound: PrMnSi, NdMnSi, SmMnSi, GdMnSi, TbMnSi
a (Å): 4.120, 4.091, 4.018, 3.961, 3.944
c (Å): 7.231, 7.219, 7.195, 7.190, 7.118
L–Si distance (Å): 3.06, 3.04, 2.99, 2.95, 2.93
formation energy from the elements (kJ/mol): -164, -166, -170, -175, -178

---

NiL in Pm-3m (No. 221): L = Al, Ga and In

| compound | a (Å) | L–Ni distance (Å) | energy of formation (kJ/mol) |
| --- | --- | --- | --- |
| NiAl | 2.874 | 2.49 | -129 |
| NiGa | 2.887 | 2.50 | -86 |
| NiIn | 3.099 | 2.68 | -40 |

---

ANi in Pm-3m (No. 221): A = Ti, Cr, Mn and Zn

- TiNi: a 3.005 Å, volume per formula unit 27.1 Å³, A–Ni distance 2.60 Å, energy of formation -64 kJ/mol
- CrNi: a 2.898 Å, volume per formula unit 24.3 Å³, A–Ni distance 2.51 Å, energy of formation 43 kJ/mol
- MnNi: a 2.926 Å, volume per formula unit 25.1 Å³, A–Ni distance 2.53 Å, energy of formation -37 kJ/mol
- ZnNi: a 2.871 Å, volume per formula unit 23.7 Å³, A–Ni distance 2.49 Å, energy of formation -54 kJ/mol